## Crystal structures (calculated, from a machine-learned potential, ±5 kJ/mol per atom)

MgMo2W2Te2Se4S2
Space group P1 (No. 1), 13 atoms in the conventional cell
Cell: a = 3.292 Å, b = 3.293 Å, c = 40.288 Å, α = 87.70 °, β = 87.73 °, γ = 60.02 °
Mg ×1 at 0.2399 0.1646 0.3761; neighbours 1 Se at 2.83 Å
Te ×1 at 0.6715 0.6025 0.0484; neighbours 3 Mo at 2.68 Å, 6 Te at 3.29 Å
Te ×1 at 0.6414 0.5715 0.1422; neighbours 3 Mo at 2.68 Å, 6 Te at 3.29 Å
Mo ×1 at 0.3232 0.2536 0.0952; neighbours 6 Te at 2.68 Å, 6 Mo at 3.29 Å
Mo ×1 at 0.6037 0.5353 0.2645; neighbours 6 Se at 2.53 Å
W ×1 at 0.3578 0.7934 0.4934; neighbours 6 Se at 2.53 Å
W ×1 at 0.6355 0.0679 0.6495; neighbours 6 S at 2.44 Å
Se ×1 at 0.2571 0.1883 0.3059; neighbours 3 Mo at 2.53 Å, 1 Mg at 2.83 Å
Se ×1 at 0.7039 0.1417 0.4518; neighbours 3 W at 2.53 Å
Se ×1 at 0.6779 0.1131 0.5348; neighbours 3 W at 2.53 Å
Se ×1 at 0.2836 0.2154 0.2232; neighbours 3 Mo at 2.53 Å
S ×1 at 0.2900 0.7219 0.6873; neighbours 3 W at 2.44 Å
S ×1 at 0.3143 0.7470 0.6116; neighbours 3 W at 2.44 Å
Volume 377.9 Å³ per formula unit, formation energy -659 kJ/mol

YReN3
Space group P1 (No. 1), 5 atoms in the conventional cell
Cell: a = 3.890 Å, b = 3.890 Å, c = 3.897 Å, α = 89.41 °, β = 89.69 °, γ = 89.93 °
Y ×1 at 0.9936 0.9863 0.9452; neighbours 12 N at 2.48–3.07 Å
Re ×1 at 0.5006 0.4994 0.5173; neighbours 6 N at 1.92–1.98 Å
N ×1 at 0.0011 0.5008 0.5362; neighbours 2 Re at 1.94 Å, 4 Y at 2.48–3.07 Å
N ×1 at 0.5025 0.5030 0.0258; neighbours 2 Re at 1.92–1.98 Å, 4 Y at 2.70–2.84 Å
N ×1 at 0.5013 0.0004 0.5363; neighbours 2 Re at 1.94 Å, 4 Y at 2.50–3.04 Å
Volume 59.0 Å³ per formula unit, formation energy -265 kJ/mol

Na6Ga2Nb2Si5SO24
Space group P1 (No. 1), 120 atoms in the conventional cell
Cell: a = 8.811 Å, b = 8.838 Å, c = 21.774 Å, α = 89.62 °, β = 89.87 °, γ = 60.12 °
Na: neighbours 5 to 8 O at 2.23–3.05 Å
Nb: neighbours 6 O at 1.85–2.23 Å
Ga: neighbours 5 to 6 O at 1.83–2.18 Å
Si: neighbours 4 O at 1.57–1.69 Å
S: neighbours 4 O at 1.44–1.50 Å
O: neighbours 0 to 1 Si at 1.57–1.69 Å, 0 to 1 Ga at 1.83–2.18 Å, 0 to 3 Na at 2.23–3.05 Å, 0 to 1 Nb at 1.85–2.23 Å, 0 to 1 S at 1.44–1.50 Å
Volume 490.0 Å³ per formula unit, formation energy -10101 kJ/mol

FeTi3V2P6O24
Space group R3 (No. 146), 108 atoms in the conventional cell
Cell: a = 8.553 Å, c = 20.479 Å
Ti ×3 at 0.0000 0.0000 0.6462; neighbours 6 O at 1.85–2.00 Å
Ti ×3 at 0.0000 0.0000 0.8576; neighbours 6 O at 1.88–2.02 Å
Ti ×3 at 0.0000 0.0000 0.3538; neighbours 6 O at 1.86–2.06 Å
V ×3 at 0.0000 0.0000 0.0018; neighbours 6 O at 2.14–2.16 Å
V ×3 at 0.0000 0.0000 0.5018; neighbours 6 O at 2.17–2.19 Å
Fe ×3 at 0.0000 0.0000 0.1425; neighbours 6 O at 2.00–2.14 Å
P ×9 at 0.3703 0.0362 0.5815; neighbours 4 O at 1.48–1.55 Å
P ×9 at 0.3282 0.3708 0.4171; neighbours 4 O at 1.51–1.54 Å
O ×9 at 0.1860 0.9956 0.3087; neighbours 1 P at 1.55 Å, 1 Ti at 1.86 Å
O ×9 at 0.3546 0.8493 0.5917; neighbours 1 P at 1.55 Å, 1 Ti at 2.02 Å, 1 V at 2.16 Å
O ×9 at 0.4569 0.1247 0.5193; neighbours 1 P at 1.48 Å, 1 Fe at 2.00 Å
O ×9 at 0.1752 0.0041 0.5806; neighbours 1 P at 1.55 Å, 1 Ti at 2.00 Å, 1 V at 2.19 Å
O ×9 at 0.3315 0.4751 0.4787; neighbours 1 P at 1.54 Å, 1 Ti at 1.88 Å
O ×9 at 0.4971 0.3614 0.4053; neighbours 1 P at 1.51 Å, 1 V at 2.14 Å, 1 Fe at 2.14 Å
O ×9 at 0.1618 0.1806 0.4240; neighbours 1 P at 1.54 Å, 1 Ti at 2.06 Å, 1 V at 2.17 Å
O ×9 at 0.1998 0.1687 0.6919; neighbours 1 P at 1.53 Å, 1 Ti at 1.85 Å
Volume 432.5 Å³ per formula unit, formation energy -9233 kJ/mol
Same arrangement of atoms: NiMn2Ti3P6O24, Ni2FeTi3P6O24, Li2Ti3SnP6O24, Co2NiMn3P6O24